Crystal structures (computed, machine-learned potential, ±1.2 kcal/mol per atom)

ReN2
Space group Cmmm (No. 65), 12 atoms in the conventional cell
Cell: a = 5.661 Å, b = 7.685 Å, c = 2.806 Å
Re ×4 at 0.2500 0.2500 0.0000; neighbours 6 N at 2.05–2.07 Å, 4 Re at 2.81–2.83 Å
N ×4 at 0.0000 0.8112 0.5000; neighbours 4 Re at 2.05 Å
N ×4 at 0.3861 0.0000 0.0000; neighbours 1 N at 1.29 Å, 2 Re at 2.07 Å
Volume 30.5 Å³ per formula unit, formation energy 32 kcal/mol

CaNi2Ga3
Space group Cmcm (No. 63), 24 atoms in the conventional cell
Cell: a = 9.687 Å, b = 7.835 Å, c = 5.128 Å
Ca ×4 at 0.5000 0.1568 0.2500; neighbours 11 Ga at 3.08–3.48 Å, 8 Ni at 3.31–3.61 Å, 2 Ca at 3.55 Å
Ga ×8 at 0.6877 0.2218 0.7500; neighbours 4 Ni at 2.37–2.54 Å, 3 Ga at 2.55–2.87 Å, 4 Ca at 3.17–3.48 Å
Ga ×4 at 0.5000 0.4504 0.7500; neighbours 4 Ni at 2.45 Å, 4 Ga at 2.55–2.68 Å, 3 Ca at 3.08–3.44 Å
Ni ×8 at 0.7887 0.0000 0.0000; neighbours 6 Ga at 2.37–2.54 Å, 2 Ni at 2.56 Å, 4 Ca at 3.31–3.61 Å
Volume 97.3 Å³ per formula unit, formation energy -70 kcal/mol

Dy3NSe3
Space group Pnma (No. 62), 28 atoms in the conventional cell
Cell: a = 12.394 Å, b = 3.918 Å, c = 13.002 Å
Dy ×4 at 0.2941 0.7500 0.6418; neighbours 1 N at 2.25 Å, 6 Se at 2.81–3.17 Å
Dy ×4 at 0.4572 0.7500 0.3501; neighbours 2 N at 2.30 Å, 5 Se at 2.86–3.31 Å
Dy ×4 at 0.9353 0.7500 0.6322; neighbours 1 N at 2.16 Å, 5 Se at 2.84–3.05 Å
Se ×4 at 0.9023 0.7500 0.3995; neighbours 6 Dy at 2.84–3.31 Å
Se ×4 at 0.8698 0.2500 0.9954; neighbours 5 Dy at 2.81–3.01 Å
Se ×4 at 0.7755 0.2500 0.6883; neighbours 5 Dy at 2.88–2.96 Å
N ×4 at 0.9634 0.7500 0.7963; neighbours 4 Dy at 2.16–2.30 Å
Volume 157.8 Å³ per formula unit, formation energy -338 kcal/mol

ErMoB3
Space group P2_1/m (No. 11), 10 atoms in the conventional cell
Cell: a = 5.382 Å, b = 3.134 Å, c = 6.768 Å, β = 101.46 °
Er ×2 at 0.1774 0.2500 0.2092; neighbours 10 B at 2.60–3.19 Å, 6 Mo at 3.13–3.51 Å, 4 Er at 3.13–3.46 Å
B ×2 at 0.4159 0.7500 0.9764; neighbours 2 B at 1.81 Å, 3 Mo at 2.27–2.32 Å, 4 Er at 2.72–3.19 Å
B ×2 at 0.4122 0.7500 0.4948; neighbours 3 B at 1.77–1.82 Å, 3 Mo at 2.30–2.34 Å, 3 Er at 2.61–2.67 Å
B ×2 at 0.0836 0.7500 0.4920; neighbours 3 B at 1.77–1.82 Å, 3 Mo at 2.31–2.37 Å, 3 Er at 2.60–2.68 Å
Mo ×2 at 0.3089 0.2500 0.7217; neighbours 9 B at 2.27–2.37 Å, 6 Er at 3.13–3.51 Å, 2 Mo at 3.13 Å
Volume 55.9 Å³ per formula unit, formation energy -77 kcal/mol

Gd3Zn5Ge
Space group P-62m (No. 189), 9 atoms in the conventional cell
Cell: a = 7.211 Å, c = 4.051 Å
Gd ×3 at 0.5906 0.0000 0.5000; neighbours 1 Ge at 2.95 Å, 10 Zn at 2.98–3.28 Å, 6 Gd at 3.78–4.05 Å
Zn ×3 at 0.2495 0.0000 0.0000; neighbours 2 Ge at 2.71 Å, 2 Zn at 2.76 Å, 6 Gd at 3.19–3.28 Å
Zn ×2 at 0.3333 0.6667 0.0000; neighbours 3 Zn at 2.76 Å, 6 Gd at 2.98 Å
Ge ×1 at 0.0000 0.0000 0.5000; neighbours 6 Zn at 2.71 Å, 3 Gd at 2.95 Å
Volume 182.4 Å³ per formula unit, formation energy -88 kcal/mol

Na6CaSn3Si2P4O24
Space group P1 (No. 1), 120 atoms in the conventional cell
Cell: a = 8.908 Å, b = 8.922 Å, c = 21.911 Å, α = 89.93 °, β = 89.43 °, γ = 60.08 °
Na: neighbours 6 to 8 O at 2.25–3.01 Å
Ca: neighbours 6 to 7 O at 2.15–3.08 Å
Si: neighbours 4 O at 1.57–1.66 Å
Sn: neighbours 6 O at 1.95–2.16 Å
P: neighbours 4 O at 1.48–1.58 Å
O: neighbours 0 to 1 P at 1.48–1.58 Å, 0 to 1 Ca at 2.15–3.08 Å, 0 to 3 Na at 2.25–3.01 Å, 0 to 1 Sn at 1.95–2.16 Å, 0 to 1 Si at 1.57–1.66 Å
Volume 503.1 Å³ per formula unit, formation energy -2350 kcal/mol

Mg2Si3
Space group Cm (No. 8), 40 atoms in the conventional cell
Cell: a = 11.774 Å, b = 3.809 Å, c = 17.046 Å, β = 97.29 °
Mg ×2 at 0.0389 0.0000 0.2485; neighbours 7 Si at 2.73–2.85 Å, 4 Mg at 3.04–3.29 Å
Mg ×2 at 0.0273 0.5000 0.7496; neighbours 6 Si at 2.77–2.87 Å, 5 Mg at 3.03–3.38 Å
Mg ×2 at 0.0669 0.0000 0.0737; neighbours 6 Si at 2.69–3.02 Å, 3 Mg at 3.04–3.20 Å
Mg ×2 at 0.4950 0.0000 0.9251; neighbours 6 Si at 2.73–3.05 Å, 3 Mg at 3.06–3.20 Å
Mg ×2 at 0.2399 0.0000 0.7501; neighbours 8 Si at 2.78–2.88 Å, 3 Mg at 3.14–3.38 Å
Mg ×2 at 0.3186 0.0000 0.2511; neighbours 7 Si at 2.75–2.84 Å, 4 Mg at 2.99–3.29 Å
Mg ×2 at 0.4243 0.0000 0.5774; neighbours 6 Si at 2.74–3.04 Å, 2 Mg at 2.94–3.03 Å
Mg ×2 at 0.2843 0.0000 0.4217; neighbours 6 Si at 2.65–3.07 Å, 2 Mg at 2.94–2.99 Å
Si ×2 at 0.3662 0.0000 0.0485; neighbours 3 Si at 2.38–2.41 Å, 3 Mg at 2.75–3.02 Å
Si ×2 at 0.1978 0.0000 0.9553; neighbours 3 Si at 2.38–2.40 Å, 3 Mg at 2.69–3.05 Å
Si ×2 at 0.3552 0.5000 0.1334; neighbours 3 Si at 2.41 Å, 4 Mg at 2.73–2.84 Å
Si ×2 at 0.2083 0.5000 0.8707; neighbours 3 Si at 2.40–2.42 Å, 4 Mg at 2.77–2.86 Å
Si ×2 at 0.3692 0.5000 0.6820; neighbours 2 Si at 2.41–2.46 Å, 6 Mg at 2.74–2.81 Å
Si ×2 at 0.1883 0.5000 0.3197; neighbours 2 Si at 2.42 Å, 6 Mg at 2.73–2.79 Å
Si ×2 at 0.1645 0.0000 0.5433; neighbours 3 Si at 2.39–2.40 Å, 2 Mg at 2.65–3.04 Å
Si ×2 at 0.4892 0.5000 0.4542; neighbours 3 Si at 2.40–2.43 Å, 4 Mg at 3.00–3.07 Å
Si ×2 at 0.1656 0.5000 0.6278; neighbours 3 Si at 2.39–2.46 Å, 4 Mg at 2.80–2.88 Å
Si ×2 at 0.0030 0.5000 0.3672; neighbours 3 Si at 2.42 Å, 4 Mg at 2.75–2.85 Å
Si ×2 at 0.1672 0.5000 0.1762; neighbours 2 Si at 2.42 Å, 6 Mg at 2.75–2.81 Å
Si ×2 at 0.3942 0.5000 0.8243; neighbours 2 Si at 2.41 Å, 6 Mg at 2.73–2.87 Å
Volume 94.8 Å³ per formula unit, formation energy 9 kcal/mol

K
Space group I4/mmm (No. 139), 2 atoms in the conventional cell
Cell: a = 4.724 Å, c = 6.389 Å
K ×2 at 0.5000 0.5000 0.5000; neighbours 12 K at 4.62–4.72 Å
Volume 71.3 Å³ per formula unit, formation energy 0 kcal/mol

* * *

Crystal structure (±0.03 eV per atom)

SrHfO3
Space group Imma (No. 74), 20 atoms in the conventional cell
Cell: a = 5.774 Å, b = 8.113 Å, c = 5.795 Å
Sr ×4 at 0.5000 0.2500 0.4910; neighbours 12 O at 2.50–3.30 Å
Hf ×4 at 0.5000 0.5000 0.0000; neighbours 6 O at 2.07 Å
O ×8 at 0.7500 0.0425 0.2500; neighbours 2 Hf at 2.07 Å, 4 Sr at 2.62–3.16 Å
O ×4 at 0.0000 0.7500 0.4220; neighbours 2 Hf at 2.08 Å, 4 Sr at 2.50–3.30 Å
Volume 67.9 Å³ per formula unit, formation energy -18.65 eV per formula unit